Lowest-energy products of mixtures of solids, 0 K (calculated, from a machine-learned potential)

CO2 + HfO2: no products of lower energy found
2 HoF3 + 7 Mg ⟶ 3 MgF2 + 2 Mg2Ho   -0.32 ± 0.3 eV
SiF4 + CdF2: no products of lower energy found
3 YN + 2 Si3N4 ⟶ Y3Si6N11   -0.58 ± 0.7 eV
PmBr3 + Ga: no products of lower energy found
WS2 + 2 Mn ⟶ W + 2 MnS   -1.84 ± 0.17 eV

---

CeF3 + ZnF2: no products of lower energy found
BN + TbN: no products of lower energy found

---

15 RuF4 + 12 V = 7 Ru + 8 RuF3 + 12 VF3   -81.33 ± 0.8 eV
3 ZrF4 + 4 La = 3 Zr + 4 LaF3   -11.84 ± 0.4 eV
K2Se + Tb2Se3: no products of lower energy found
In2Te3 + MnTe = MnIn2Te4   -0.14 ± 0.2 eV
Ac2S3 + PdS: no products of lower energy found
WBr6 + IrBr3: no products of lower energy found

---

9 IrSe2 + 3 As2Se3 -> 13 Se + Ir3Se8 + 6 IrAsSe   −230 ± 150 kJ/mol
HgBr2 + BeBr2: no products of lower energy found
BeI2 + Cr: no products of lower energy found